Polymorphs of Bi2Te3 (calculated, ±7 meV/atom)

A) C2/m, 164.4 Å³ per formula unit, relative energy 141 meV/atom; a = 14.220 Å, b = 4.510 Å, c = 5.272 Å, β = 103.5 °
   Bi (0.294, 0.500, 0.204): 4 Te at 3.02–3.34 Å, 2 Bi at 3.17 Å
   Te (0.500, 0.500, 0.000): 4 Te at 3.12 Å, 2 Bi at 3.34 Å
   Te (0.105, 0.500, 0.368): 3 Bi at 3.02–3.28 Å, 2 Te at 3.12 Å
B) C2, 171.1 Å³ per formula unit, relative energy 167 meV/atom; a = 8.208 Å, b = 4.378 Å, c = 9.972 Å, β = 107.2 °
   Bi (0.790, 0.523, 0.406): 3 Te at 2.95–3.55 Å, 3 Bi at 3.08–3.41 Å
   Te (0.552, 0.508, 0.801): 2 Te at 2.87–3.28 Å, 3 Bi at 2.95–3.55 Å
   Te (0.500, 0.942, 0.000): 4 Te at 2.87–3.28 Å
C) R-3m, 167.7 Å³ per formula unit, relative energy 0 meV/atom; a = 4.379 Å, c = 30.295 Å
   Bi (0.000, 0.000, 0.600): 6 Te at 3.06–3.24 Å
   Te (0.333, 0.667, 0.457): 3 Bi at 3.06 Å
   Te (0.333, 0.667, 0.667): 6 Bi at 3.24 Å